Ternary fluorides from SnF4 and fluorides of the alkaline earth metals (computed, from a machine-learned potential, ±1.3 kcal/mol)

- Mg: reaction MgF2 + SnF4 ⟶ MgSnF6, energy per formula unit of product -18 kcal/mol, change in volume 11.1 %
- Ca: reaction CaF2 + SnF4 ⟶ CaSnF6, energy per formula unit of product -18 kcal/mol, change in volume 34.8 %
- Ba: reaction BaF2 + SnF4 ⟶ BaSnF6, energy per formula unit of product -30 kcal/mol, change in volume -6.2 %

Ternary fluorides from SnF4 and fluorides of group 12 (±0.06 eV)

| element | reaction | reaction energy per formula unit formed (eV) |
| --- | --- | --- |
| Zn | ZnF2 + SnF4 = ZnSnF6 | -0.66 |
| Cd | CdF2 + SnF4 = CdSnF6 | -0.66 |
| Hg | HgF2 + SnF4 = HgSnF6 | -0.49 |

Ternary fluorides from BaF2 and fluorides of group 14 (±6 kJ/mol)

{"element": "Si", "reaction": "SiF4 + BaF2 -> BaSiF6", "energy per formula unit of product (kJ/mol)": "-119", "change in volume (%)": "-24.1"}
{"element": "Ge", "reaction": "GeF4 + BaF2 -> BaGeF6", "energy per formula unit of product (kJ/mol)": "-164", "change in volume (%)": "-20.5"}
{"element": "Sn", "reaction": "SnF4 + BaF2 -> BaSnF6", "energy per formula unit of product (kJ/mol)": "-127", "change in volume (%)": "-6.2"}
{"element": "Pb", "reaction": "PbF4 + BaF2 -> BaPbF6", "energy per formula unit of product (kJ/mol)": "-85", "change in volume (%)": "-4.3"}

Ternary oxides from SnO2 and oxides of the 3d metals (±11 kJ/mol)

element	reaction	reaction energy per formula unit formed (kJ/mol)	change in volume (%)
Mn	2 MnO + SnO2 ⟶ Mn2SnO4	-18	10.5
Co	2 CoO + SnO2 ⟶ Co2SnO4	-20	-3.0
Zn	2 ZnO + SnO2 ⟶ Zn2SnO4	7	-2.9